# Crystal structures of Ba3W2N4 (calculated, ±7 meV/atom)

A) C2/c, 173.7 Å³ per formula unit, energy above the lowest 58 meV/atom; a = 10.528 Å, b = 11.256 Å, c = 5.972 Å, β = 101.0 °
   Ba (0.606, 0.354, 0.027): 5 N at 2.69–3.23 Å
   Ba (0.500, 0.078, 0.750): 6 N at 2.72–3.31 Å
   W (0.259, 0.879, 0.570): 4 N at 1.92–2.14 Å
   N (0.676, 0.241, 0.664): 2 W at 1.92–2.14 Å, 4 Ba at 2.72–3.23 Å
   N (0.262, 0.987, 0.822): 2 W at 1.94–2.12 Å, 4 Ba at 2.69–3.31 Å
B) Pnna, 169.8 Å³ per formula unit, energy above the lowest 0 meV/atom; a = 6.190 Å, b = 10.727 Å, c = 10.228 Å
   Ba (0.123, 0.161, 0.420): 6 N at 2.73–3.42 Å
   Ba (0.250, 0.500, 0.400): 6 N at 2.93–3.05 Å
   W (0.250, 0.500, 0.738): 4 N at 1.95–1.98 Å, 2 W at 2.78 Å
   W (0.135, 0.250, 0.750): 4 N at 2.03–2.10 Å, 2 W at 2.78 Å
   N (0.334, 0.351, 0.635): 2 W at 1.98–2.03 Å, 5 Ba at 2.77–3.42 Å
   N (0.020, 0.416, 0.833): 2 W at 1.95–2.10 Å, 4 Ba at 2.73–3.05 Å

* * *

# Crystal structures of Ba3WN4 (±5 kJ/mol)

a) P31c, 169.2 Å³ per formula unit, relative energy 4.5 kJ/mol
   Ba: 6 to 8 N at 2.59–3.70 Å
   W: 4 N at 1.87–1.90 Å
   N: 1 W at 1.87–1.90 Å, 4 to 6 Ba at 2.59–3.70 Å
b) Pbca, 169.3 Å³ per formula unit, relative energy 0.0 kJ/mol
   Ba: 6 to 7 N at 2.67–3.64 Å
   W: 4 N at 1.87–1.88 Å
   N: 1 W at 1.87–1.88 Å, 4 to 6 Ba at 2.67–3.64 Å

* * *

# Crystal structures of Ba3WO6 (±6 kJ/mol)

A) Pm, 170.8 Å³ per formula unit, energy above the lowest 99.0 kJ/mol; a = 6.480 Å, b = 7.892 Å, c = 6.707 Å, β = 95.1 °
   Ba: 7 to 8 O at 2.45–3.54 Å
   W: 5 to 6 O at 1.81–1.98 Å
   O: 0 to 1 W at 1.81–1.98 Å, 3 to 5 Ba at 2.45–3.54 Å

B) Fm-3m, 170.4 Å³ per formula unit, energy above the lowest 69.0 kJ/mol; a = 8.800 Å
   Ba: 6 to 12 O at 2.49–3.12 Å
   W: 6 O at 1.91 Å
   O: 1 W at 1.91 Å, 5 Ba at 2.49–3.12 Å

C) P-1, 170.7 Å³ per formula unit, energy above the lowest 0.0 kJ/mol; a = 6.023 Å, b = 6.503 Å, c = 8.735 Å, α = 94.0 °, β = 90.1 °, γ = 90.4 °
   Ba: 6 to 11 O at 2.57–3.58 Å
   W: 6 O at 1.87–1.99 Å
   O: 1 W at 1.87–1.99 Å, 4 to 5 Ba at 2.57–3.58 Å